Crystal structures (calculated, from a machine-learned potential, ±5 kJ/mol per atom)

### K2BeSi4O10
Space group P2_1/c (No. 14), 68 atoms in the conventional cell
Cell: a = 6.930 Å, b = 9.680 Å, c = 14.958 Å, β = 114.15 °
K ×4; neighbours 11 O at 2.64–3.53 Å
K ×4; neighbours 8 O at 2.66–3.37 Å
Be ×4; neighbours 4 O at 1.60–1.67 Å
Si ×4; neighbours 4 O at 1.57–1.65 Å
Si ×4; neighbours 4 O at 1.58–1.63 Å
Si ×4; neighbours 4 O at 1.58–1.65 Å
Si ×4; neighbours 4 O at 1.57–1.64 Å
O ×4; neighbours 2 Si at 1.63 Å, 2 K at 3.32 Å
O ×4; neighbours 2 Si at 1.63 Å, 2 K at 2.86–3.37 Å
O ×4; neighbours 1 Si at 1.57 Å, 1 Be at 1.60 Å, 3 K at 2.79–3.53 Å
O ×4; neighbours 1 Si at 1.57 Å, 1 Be at 1.60 Å, 1 K at 2.64 Å
O ×4; neighbours 2 Si at 1.63 Å, 1 K at 2.90 Å
O ×4; neighbours 2 Si at 1.63 Å, 1 K at 2.89 Å
O ×4; neighbours 1 Si at 1.58 Å, 1 Be at 1.63 Å, 3 K at 2.76–3.34 Å
O ×4; neighbours 2 Si at 1.63 Å, 2 K at 2.83–3.25 Å
O ×4; neighbours 2 Si at 1.65 Å, 2 K at 2.71–3.52 Å
O ×4; neighbours 1 Si at 1.58 Å, 1 Be at 1.67 Å, 2 K at 2.66–2.80 Å
Volume 228.9 Å³ per formula unit, formation energy -5017 kJ/mol

---

### Be13La
Space group Fm-3c (No. 226), 112 atoms in the conventional cell
Cell: a = 10.377 Å
La ×8; neighbours 24 Be at 3.06 Å
Be ×8; neighbours 12 Be at 2.16 Å
Be ×96; neighbours 10 Be at 2.16–2.32 Å, 2 La at 3.06 Å
Volume 139.7 Å³ per formula unit, formation energy -201 kJ/mol
Same arrangement of atoms: BaZn13, Be13Np, Be13Th, CaZn13

---

### BeLa3LuS7
Space group P6_3 (No. 173), 24 atoms in the conventional cell
Cell: a = 10.183 Å, c = 6.168 Å
La ×6; neighbours 8 S at 2.77–3.62 Å
Lu ×2; neighbours 6 S at 2.63 Å
Be ×2; neighbours 4 S at 2.13 Å
S ×6; neighbours 2 Lu at 2.63 Å, 4 La at 3.09–3.62 Å
S ×6; neighbours 1 Be at 2.13 Å, 3 La at 2.77–2.96 Å
S ×2; neighbours 1 Be at 2.14 Å, 3 La at 2.87 Å
Volume 277.0 Å³ per formula unit, formation energy -2513 kJ/mol
Same arrangement of atoms: BeNd3CrS7, Ce3AlFeS7, La3GaFeS7, BeLa3CrS7

---

### Be2La2O5
Space group C2/c (No. 15), 36 atoms in the conventional cell
Cell: a = 7.499 Å, b = 7.312 Å, c = 7.401 Å, β = 91.63 °
La ×8; neighbours 10 O at 2.41–2.99 Å
Be ×8; neighbours 4 O at 1.59–1.67 Å
O ×4; neighbours 2 Be at 1.65 Å, 4 La at 2.42–2.89 Å
O ×4; neighbours 2 Be at 1.63 Å, 4 La at 2.49–2.95 Å
O ×8; neighbours 1 Be at 1.59 Å, 4 La at 2.41–2.99 Å
O ×4; neighbours 2 Be at 1.67 Å, 4 La at 2.55–2.74 Å
Volume 101.4 Å³ per formula unit, formation energy -3003 kJ/mol

---

### Sr2BeLaO5
Space group Pnma (No. 62), 36 atoms in the conventional cell
Cell: a = 9.672 Å, b = 7.545 Å, c = 6.546 Å
Sr ×8; neighbours 9 O at 2.50–2.78 Å
La ×4; neighbours 8 O at 2.37–2.81 Å
Be ×4; neighbours 4 O at 1.61–1.75 Å
O ×8; neighbours 1 Be at 1.63 Å, 2 La at 2.48–2.52 Å, 3 Sr at 2.66–2.78 Å
O ×4; neighbours 1 Be at 1.61 Å, 1 La at 2.37 Å, 4 Sr at 2.51–2.76 Å
O ×4; neighbours 1 Be at 1.75 Å, 4 Sr at 2.50–2.69 Å, 1 La at 2.53 Å
O ×4; neighbours 2 La at 2.54–2.81 Å, 4 Sr at 2.58–2.72 Å
Volume 119.4 Å³ per formula unit, formation energy -2666 kJ/mol

---

### BeLaOs2
Space group R3m (No. 160), 12 atoms in the conventional cell
Cell: a = 4.199 Å, c = 15.564 Å
La ×3; neighbours 4 Be at 2.92–3.32 Å, 10 Os at 2.92–3.57 Å, 6 La at 4.20 Å
Be ×3; neighbours 6 Os at 2.44–2.51 Å, 4 La at 2.92–3.32 Å
Os ×3; neighbours 3 Os at 2.45 Å, 3 Be at 2.51 Å, 4 La at 2.92–3.32 Å
Os ×3; neighbours 3 Be at 2.44 Å, 3 Os at 2.45 Å, 6 La at 3.53–3.57 Å
Volume 79.2 Å³ per formula unit, formation energy -1 kJ/mol

---

### BeLa3VS7
Space group P6_3 (No. 173), 24 atoms in the conventional cell
Cell: a = 10.099 Å, c = 5.919 Å
La ×6; neighbours 8 S at 2.78–3.53 Å
Be ×2; neighbours 4 S at 2.08–2.12 Å
V ×2; neighbours 6 S at 2.44–2.46 Å
S ×6; neighbours 2 V at 2.44–2.46 Å, 4 La at 3.01–3.53 Å
S ×6; neighbours 1 Be at 2.12 Å, 3 La at 2.78–2.94 Å
S ×2; neighbours 1 Be at 2.08 Å, 3 La at 2.84 Å
Volume 261.4 Å³ per formula unit, formation energy -2274 kJ/mol
Same arrangement of atoms: BeLa3InS7, NiPr3AlS7, Ce3AlFeS7, MgGd3AlS7

---

### LiBe
Space group Pmmn (No. 59), 4 atoms in the conventional cell
Cell: a = 2.291 Å, b = 3.638 Å, c = 5.491 Å
Li ×2; neighbours 6 Li at 2.29–2.74 Å, 5 Be at 2.31–2.61 Å
Be ×2; neighbours 6 Be at 2.29 Å, 5 Li at 2.31–2.61 Å
Volume 22.9 Å³ per formula unit, formation energy 31 kJ/mol


Crystal structures (±0.05 eV per atom)

Li3Be
Space group I4/mmm (No. 139), 8 atoms in the conventional cell
Cell: a = 4.009 Å, c = 7.422 Å
Li ×4 at 0.0000 0.5000 0.2500
Li ×2 at 0.0000 0.0000 0.5000
Be ×2 at 0.0000 0.0000 0.0000
Volume 59.6 Å³ per formula unit, formation energy 0.93 eV per formula unit

Li3Be
Space group P6_3/mmc (No. 194), 8 atoms in the conventional cell
Cell: a = 5.533 Å, c = 4.561 Å
Li ×6 at 0.3489 0.1745 0.7500
Be ×2 at 0.6667 0.3333 0.2500
Volume 60.5 Å³ per formula unit, formation energy 0.97 eV per formula unit

LiBe
Space group P2_1/m (No. 11), 4 atoms in the conventional cell
Cell: a = 2.290 Å, b = 3.645 Å, c = 5.469 Å, β = 90.47 °
Li ×2 at 0.2518 0.2500 0.6545
Be ×2 at 0.2501 0.2500 0.0756
Volume 22.8 Å³ per formula unit, formation energy 0.32 eV per formula unit

Li8Be6P7O29
Space group Cc (No. 9), 200 atoms in the conventional cell
Cell: a = 11.507 Å, b = 19.840 Å, c = 9.227 Å, β = 90.13 °
Li ×4 at 0.9993 0.0001 0.5592
Li ×4 at 0.5007 0.8329 0.3747
Li ×4 at 0.3149 0.2197 0.4557
Li ×4 at 0.6765 0.2279 0.4542
Li ×4 at 0.5087 0.0498 0.4578
Li ×4 at 0.2652 0.0897 0.2585
Li ×4 at 0.5006 0.3270 0.2542
Li ×4 at 0.7321 0.0877 0.2584
Be ×4 at 0.3730 0.6278 0.0060
Be ×4 at 0.2552 0.0004 0.0064
Be ×4 at 0.8716 0.8731 0.0046
Be ×4 at 0.6194 0.7083 0.2540
Be ×4 at 0.2519 0.8363 0.2546
Be ×4 at 0.6275 0.9560 0.2555
P ×4 at 0.3740 0.7114 0.2543
P ×4 at 0.3801 0.9578 0.2558
P ×4 at 0.7464 0.8312 0.2543
P ×4 at 0.7498 0.0011 0.0071
P ×4 at 0.1252 0.1249 0.0055
P ×4 at 0.6237 0.3757 0.0046
P ×4 at 0.5006 0.1646 0.2796
O ×4 at 0.3569 0.6991 0.0915
O ×4 at 0.3697 0.9739 0.0938
O ×4 at 0.7758 0.8285 0.0923
O ×4 at 0.2831 0.7612 0.3097
O ×4 at 0.5002 0.9782 0.3118
O ×4 at 0.7170 0.7607 0.3096
O ×4 at 0.8542 0.1430 0.8351
O ×4 at 0.2877 0.0011 0.8361
O ×4 at 0.3573 0.3558 0.8339
O ×4 at 0.4939 0.7421 0.2845
O ×4 at 0.3665 0.8820 0.2834
O ×4 at 0.6398 0.8757 0.2818
O ×4 at 0.7825 0.0711 0.0640
O ×4 at 0.2148 0.0745 0.0638
O ×4 at 0.5027 0.3573 0.0606
O ×4 at 0.6393 0.6926 0.0830
O ×4 at 0.2153 0.8341 0.0849
O ×4 at 0.6415 0.9762 0.0864
O ×4 at 0.5030 0.5959 0.0301
O ×4 at 0.1425 0.9514 0.0296
O ×4 at 0.8535 0.9537 0.0319
O ×4 at 0.6343 0.6381 0.3422
O ×4 at 0.1404 0.8642 0.3428
O ×4 at 0.7250 0.9975 0.3444
O ×4 at 0.5964 0.1212 0.3415
O ×4 at 0.3842 0.1420 0.3362
O ×4 at 0.5236 0.2387 0.3083
O ×4 at 0.5044 0.1666 0.1077
O ×4 at 0.9984 0.0008 0.2878
Volume 526.6 Å³ per formula unit, formation energy -133.12 eV per formula unit

Li2BeSiO4
Space group Pc (No. 7), 16 atoms in the conventional cell
Cell: a = 4.674 Å, b = 4.918 Å, c = 7.644 Å, β = 127.69 °
Li ×2 at 0.4989 0.3241 0.5006
Li ×2 at 0.7509 0.1647 0.2528
Be ×2 at 0.2602 0.1791 0.7516
Si ×2 at 0.0115 0.3209 0.0027
O ×2 at 0.3278 0.3009 0.9728
O ×2 at 0.6390 0.8008 0.2828
O ×2 at 0.9505 0.6390 0.0326
O ×2 at 0.1363 0.1427 0.2190
Volume 69.5 Å³ per formula unit, formation energy -23.82 eV per formula unit

Li2BeSiO4
Space group C222_1 (No. 20), 32 atoms in the conventional cell
Cell: a = 6.820 Å, b = 6.881 Å, c = 6.069 Å
Li ×4 at 0.1818 0.0000 0.0000
Li ×4 at 0.0000 0.6966 0.7500
Be ×4 at 0.1808 0.0000 0.5000
Si ×4 at 0.0000 0.3200 0.7500
O ×8 at 0.0304 0.8138 0.4671
O ×8 at 0.6869 0.0339 0.2197
Volume 71.2 Å³ per formula unit, formation energy -23.75 eV per formula unit

LiBePd2
Space group Fm-3m (No. 225), 16 atoms in the conventional cell
Cell: a = 5.684 Å
Li ×4 at 0.0000 0.0000 0.0000
Be ×4 at 0.5000 0.5000 0.5000
Pd ×8 at 0.2500 0.7500 0.7500
Volume 45.9 Å³ per formula unit, formation energy -2.17 eV per formula unit

LiBe2Pt
Space group Fm-3m (No. 225), 16 atoms in the conventional cell
Cell: a = 5.513 Å
Li ×4 at 0.5000 0.0000 0.5000
Be ×8 at 0.2500 0.7500 0.2500
Pt ×4 at 0.5000 0.5000 0.5000
Volume 41.9 Å³ per formula unit, formation energy -1.90 eV per formula unit